Li3Fe4JO8 (C2/m), J = V, Cr, Ni and Cu (calculated, from a machine-learned potential, ±0.03 eV/atom)

compound: Li3Fe4VO8, Li3Fe4CrO8, Li3Fe4NiO8, Li3Fe4CuO8
a (Å): 10.164, 10.177, 10.214, 10.169
b (Å): 5.902, 5.900, 5.845, 5.876
c (Å): 5.910, 5.909, 5.850, 5.908
β (°): 125.1, 125.2, 124.9, 125.4
volume per formula unit (Å³): 145.0, 145.0, 143.2, 143.9
energy of formation (eV/atom): -1.963, -1.934, -1.804, -1.723


Li3FeZ4O8 (C2/m), Z = V, Mn, Ni and Cu (±3 kJ/mol per atom)

| compound | a (Å) | b (Å) | c (Å) | β (°) | volume per formula unit (Å³) | Z–O distance (Å) | formation energy (kJ/mol) |
| --- | --- | --- | --- | --- | --- | --- | --- |
| Li3FeV4O8 | 10.177 | 5.848 | 5.899 | 125.5 | 143.0 | 2.00 | -3574 |
| Li3FeMn4O8 | 10.614 | 5.824 | 5.935 | 123.9 | 152.2 | 1.96 | -3195 |
| Li3FeNi4O8 | 10.131 | 5.701 | 5.809 | 124.7 | 137.9 | 1.91 | -2425 |
| Li3FeCu4O8 | 10.125 | 5.824 | 5.783 | 123.9 | 141.5 | 1.90 | -1941 |


Li3J (P2_1/m), J = Pm, Sm, Gd, Tb, Dy, Ho, Er and Tm (±5 kJ/mol per atom)

| compound | a (Å) | b (Å) | c (Å) | β (°) | J–Li distance (Å) | energy of formation (kJ/mol) |
| --- | --- | --- | --- | --- | --- | --- |
| Li3Pm | 6.146 | 3.388 | 9.113 | 99.2 | 3.23 | 40 |
| Li3Sm | 6.238 | 3.454 | 8.995 | 99.4 | 3.25 | 39 |
| Li3Gd | 6.150 | 3.397 | 9.019 | 99.3 | 3.20 | 41 |
| Li3Tb | 6.085 | 3.368 | 9.077 | 99.4 | 3.18 | 44 |
| Li3Dy | 6.046 | 3.377 | 9.019 | 99.4 | 3.16 | 45 |
| Li3Ho | 6.015 | 3.380 | 9.015 | 99.4 | 3.15 | 45 |
| Li3Er | 6.006 | 3.366 | 9.027 | 99.4 | 3.15 | 46 |
| Li3Tm | 5.994 | 3.358 | 9.087 | 99.5 | 3.15 | 46 |


Li3ZN6O18 (P2_1/c), Z = Gd, Tb, Dy and Er (±0.03 eV/atom)

| compound | a (Å) | b (Å) | c (Å) | β (°) | volume per formula unit (Å³) | Z–O distance (Å) | energy of formation (eV/atom) |
| --- | --- | --- | --- | --- | --- | --- | --- |
| Li3GdN6O18 | 7.693 | 7.488 | 24.528 | 105.5 | 340.4 | 2.44 | -1.011 |
| Li3TbN6O18 | 7.686 | 7.470 | 24.500 | 105.4 | 339.0 | 2.42 | -1.013 |
| Li3DyN6O18 | 7.678 | 7.451 | 24.509 | 105.5 | 337.7 | 2.41 | -1.015 |
| Li3ErN6O18 | 7.669 | 7.424 | 24.505 | 105.6 | 336.0 | 2.39 | -1.017 |


Li4Fe5L2O12 (P2_1), L = Ti, V, Co and Ni (±0.7 kcal/mol per atom)

{"compound": "Li4Fe5Ti2O12", "a (Å)": "5.005", "b (Å)": "9.020", "c (Å)": "9.744", "β (°)": "101.4", "L–O distance (Å)": "1.90", "formation energy (kcal/mol)": "-1172"}
{"compound": "Li4Fe5V2O12", "a (Å)": "4.985", "b (Å)": "8.862", "c (Å)": "9.710", "β (°)": "101.3", "L–O distance (Å)": "1.95", "formation energy (kcal/mol)": "-1074"}
{"compound": "Li4Fe5Co2O12", "a (Å)": "5.009", "b (Å)": "8.791", "c (Å)": "9.608", "β (°)": "100.7", "L–O distance (Å)": "1.90", "formation energy (kcal/mol)": "-933"}
{"compound": "Li4Fe5Ni2O12", "a (Å)": "5.073", "b (Å)": "8.730", "c (Å)": "9.606", "β (°)": "99.5", "L–O distance (Å)": "1.87", "formation energy (kcal/mol)": "-927"}


Li4M2Si3O10 (C2/c), M = Mn, Fe, Co and Cu

Li4Mn2Si3O10: a 9.169 Å; b 5.404 Å; c 16.975 Å; β 99.8 °; M–O distance 2.08 Å; energy of formation −1207 kcal/mol. Li4Fe2Si3O10: a 9.098 Å; b 5.361 Å; c 16.911 Å; β 99.0 °; M–O distance 2.01 Å; energy of formation −1140 kcal/mol. Li4Co2Si3O10: a 9.090 Å; b 5.333 Å; c 16.825 Å; β 98.7 °; M–O distance 1.99 Å; energy of formation −1123 kcal/mol. Li4Cu2Si3O10: a 9.102 Å; b 5.423 Å; c 16.129 Å; β 97.4 °; M–O distance 1.97 Å; energy of formation −1073 kcal/mol.